Relaxed crystal structure (calculated, from a machine-learned potential, ±3 kJ/mol per atom)

NiCl2O6
Space group P-1 (No. 2), 9 atoms in the conventional cell
Cell: a = 4.783 Å, b = 6.487 Å, c = 6.670 Å, α = 89.55 °, β = 72.54 °, γ = 69.73 °
Ni ×1 at 0.0000 0.0000 0.0000; neighbours 4 O at 1.86 Å
Cl ×2 at 0.3712 0.2879 0.0184; neighbours 2 O at 1.57–1.59 Å
O ×2 at 0.9521 0.7456 0.9120; neighbours 1 Cl at 1.57 Å, 1 Ni at 1.87 Å
O ×2 at 0.5777 0.1455 0.1529; neighbours 1 Cl at 1.59 Å, 1 Ni at 1.86 Å
O ×2 at 0.5643 0.4344 0.5512; neighbours 1 O at 1.20 Å
Volume 184.1 Å³ per formula unit, formation energy -35 kJ/mol

Rb2PtTe2
Space group Immm (No. 71), 10 atoms in the conventional cell
Cell: a = 3.975 Å, b = 8.017 Å, c = 10.564 Å
Rb ×4 at 0.5000 0.5000 0.2020
Te ×4 at 0.0000 0.2172 0.0000
Pt ×2 at 0.5000 0.0000 0.0000
Volume 168.3 Å³ per formula unit, formation energy -430 kJ/mol